# Reactions of solids, 0 K (calculated, machine-learned potential)

GeO2 + Sc2O3 → Sc2GeO5   -0.24 ± 0.13 eV
MoO3 + Bi2O3 → Bi2MoO6   -0.94 ± 0.15 eV
As2O5 + PdO → PdAs2O6   -0.22 ± 0.15 eV
FeBr2 + TlBr → TlFeBr3   -0.12 ± 0.04 eV
5 Cr2Se3 + Cs2Se → 2 CsCr5Se8   -2.38 ± 0.8 eV
EuSe + Sc2Se3 → EuSc2Se4   -0.27 ± 0.2 eV
Ag2O + Rh2O3 → 2 AgRhO2   -0.82 ± 0.13 eV
Fe2O3 + 2 Li2O → Li4Fe2O5   -0.60 ± 0.18 eV
Na2Se + La2Se3 → 2 NaLaSe2   -0.58 ± 0.2 eV
NbCl5 + RbCl → RbNbCl6   -0.47 ± 0.06 eV

* * *

MnO2 + TeO2 -> MnTeO4
Formation energies (eV): MnO2 -5.50; TeO2 -3.37; MnTeO4 -8.84.
ΔE = 1×(-8.84) − 1×(-5.50) − 1×(-3.37) = 0.03 ± 0.18 eV

4 EuO + SrO -> SrEu4O5
Formation energies (eV): EuO -6.179; SrO -6.148; SrEu4O5 -30.824.
ΔE = 1×(-30.824) − 4×(-6.179) − 1×(-6.148) ≈ 0.04 ± 0.17 eV

MnS + 3 HgS -> Hg3MnS4
Formation energies (eV): MnS -2.266; HgS -0.503; Hg3MnS4 -3.609.
ΔE = 1×(-3.609) − 1×(-2.266) − 3×(-0.503) ≈ 0.17 ± 0.18 eV

5 P2O5 + Pr2O3 -> 2 PrP5O14
Formation energies (eV): P2O5 -15.773; Pr2O3 -18.634; PrP5O14 -53.184.
ΔE = 2×(-53.184) − 5×(-15.773) − 1×(-18.634) ≈ -8.87 ± 0.7 eV

MoO3 + N2O5 -> MoN2O8
Formation energies (eV): MoO3 -7.804; N2O5 -0.735; MoN2O8 -8.717.
ΔE = 1×(-8.717) − 1×(-7.804) − 1×(-0.735) ≈ -0.18 ± 0.4 eV

2 EuO + As2O3 -> Eu2As2O5
Formation energies (eV): EuO -6.18; As2O3 -6.90; Eu2As2O5 -20.41.
ΔE = 1×(-20.41) − 2×(-6.18) − 1×(-6.90) = -1.15 ± 0.15 eV

2 CaF2 + AlF3 -> Ca2AlF7
Formation energies (eV): CaF2 -12.776; AlF3 -15.703; Ca2AlF7 -41.255.
ΔE = 1×(-41.255) − 2×(-12.776) − 1×(-15.703) ≈ 0.00 ± 0.07 eV

5 Fe2O3 + 3 Eu2O3 -> 2 Eu3Fe5O12
Formation energies (eV): Fe2O3 -8.605; Eu2O3 -17.277; Eu3Fe5O12 -48.218.
ΔE = 2×(-48.218) − 5×(-8.605) − 3×(-17.277) ≈ -1.58 ± 0.7 eV

PbF4 + AsF3 -> PbAsF7
Formation energies (eV): PbF4 -9.3490; AsF3 -9.0062; PbAsF7 -21.2603.
ΔE = 1×(-21.2603) − 1×(-9.3490) − 1×(-9.0062) ≈ -2.91 ± 0.07 eV

9 La2O3 + Er2O3 -> 2 La9ErO15
Formation energies (eV): La2O3 -18.572; Er2O3 -19.686; La9ErO15 -93.105.
ΔE = 2×(-93.105) − 9×(-18.572) − 1×(-19.686) ≈ 0.62 ± 0.7 eV

* * *

K2O + 3 WO3 → K2W3O10
Formation energies (eV): K2O -3.63; WO3 -8.82; K2W3O10 -34.59.
ΔE = 1×(-34.59) − 1×(-3.63) − 3×(-8.82) = -4.50 ± 0.2 eV

2 Be3N2 + Sr3N2 → 3 SrBe2N2
Formation energies (eV): Be3N2 -6.23; Sr3N2 -2.96; SrBe2N2 -6.07.
ΔE = 3×(-6.07) − 2×(-6.23) − 1×(-2.96) = -2.79 ± 0.5 eV

2 AsF5 + BaF2 → BaAs2F12
Formation energies (eV): AsF5 -13.22; BaF2 -12.58; BaAs2F12 -40.94.
ΔE = 1×(-40.94) − 2×(-13.22) − 1×(-12.58) = -1.92 ± 0.11 eV

WO3 + 3 Tl2O3 → Tl6WO12
Formation energies (eV): WO3 -8.8190; Tl2O3 -4.2386; Tl6WO12 -21.6013.
ΔE = 1×(-21.6013) − 1×(-8.8190) − 3×(-4.2386) ≈ -0.07 ± 0.3 eV

3 V2O5 + K2O → 2 KV3O8
Formation energies (eV): V2O5 -16.2711; K2O -3.6284; KV3O8 -28.8280.
ΔE = 2×(-28.8280) − 3×(-16.2711) − 1×(-3.6284) ≈ -5.21 ± 0.4 eV

SrF2 + GaF3 → SrGaF5
Formation energies (eV): SrF2 -12.767; GaF3 -11.765; SrGaF5 -24.666.
ΔE = 1×(-24.666) − 1×(-12.767) − 1×(-11.765) ≈ -0.13 ± 0.05 eV

* * *

ZrTe2 + K2Te → K2ZrTe3   -8 ± 4 kcal/mol
2 TlF + CoF2 → Tl2CoF4   -5 ± 1.2 kcal/mol
5 CaO + 3 TeO3 → Ca5Te3O14   -162 ± 15 kcal/mol

* * *

GeO2 + 2 NiO = Ni2GeO4
Formation energies (kJ/mol): GeO2 -580; NiO -237; Ni2GeO4 -1113.
ΔE = 1×(-1113) − 1×(-580) − 2×(-237) = -59 ± 11 kJ/mol

P2O5 + 4 H2O = H8P2O9
Formation energies (kJ/mol): P2O5 -1522; H2O -323; H8P2O9 -2972.
ΔE = 1×(-2972) − 1×(-1522) − 4×(-323) = -158 ± 60 kJ/mol

* * *

3 BaO + MoO3 = Ba3MoO6   -49 ± 4 kcal/mol
BaF2 + SnF2 = BaSnF4   -5 ± 1 kcal/mol
UO3 + 2 SO3 = US2O9   -47 ± 6 kcal/mol
Al2O3 + 2 Sm2O3 = Sm4Al2O9   -10 ± 6 kcal/mol
3 Nb2O5 + K2O = 2 KNb3O8   -98 ± 9 kcal/mol
UO3 + 2 CaO = Ca2UO5   -36 ± 3 kcal/mol